# Mixtures of solids and their lowest-energy products at 0 K (computed)

Nd2S3 + Tm2S3 = 2 NdTmS3   -14 ± 20 kJ/mol
SnCl2 + AlCl3: no products of lower energy found
TcBr4 + Au: no products of lower energy found
4 HI + Hf = 2 H2 + HfI4   -497 ± 50 kJ/mol